Crystal structure (calculated, ±0.7 kcal/mol per atom)

NiCrP2O8
Space group P2_1/m (No. 11), 24 atoms in the conventional cell
Cell: a = 4.653 Å, b = 5.596 Å, c = 9.755 Å, β = 90.84 °
Cr ×2 at 0.5569 0.7500 0.2763; neighbours 6 O at 1.87–1.98 Å
Ni ×2 at 0.0540 0.2500 0.2277; neighbours 6 O at 1.94–2.21 Å
P ×2 at 0.5868 0.2500 0.4149; neighbours 4 O at 1.48–1.59 Å
P ×2 at 0.1231 0.7500 0.0929; neighbours 4 O at 1.48–1.57 Å
O ×2 at 0.3151 0.7500 0.4367; neighbours 1 P at 1.51 Å, 1 Cr at 1.94 Å
O ×2 at 0.2689 0.2500 0.3995; neighbours 1 P at 1.48 Å, 1 Ni at 1.94 Å
O ×4 at 0.7307 0.0341 0.3349; neighbours 1 P at 1.59 Å, 1 Cr at 1.87 Å, 1 Ni at 2.21 Å
O ×4 at 0.2868 0.9559 0.1714; neighbours 1 P at 1.57 Å, 1 Cr at 1.98 Å, 1 Ni at 2.05 Å
O ×2 at 0.8066 0.7500 0.1264; neighbours 1 P at 1.51 Å, 1 Cr at 1.88 Å
O ×2 at 0.8300 0.2500 0.0572; neighbours 1 P at 1.48 Å, 1 Ni at 1.95 Å
Volume 127.0 Å³ per formula unit, formation energy −589 kcal/mol


Crystal structures (±0.03 eV/atom)

Rb8Ni3Cr2Ti3P16O56
Space group P1 (No. 1), 88 atoms in the conventional cell
Cell: a = 7.450 Å, b = 8.224 Å, c = 19.904 Å, α = 90.06 °, β = 90.00 °, γ = 105.73 °
Rb: neighbours 10 to 11 O at 2.77–3.75 Å
Ti: neighbours 6 O at 1.87–1.99 Å
Cr: neighbours 6 O at 1.93–2.01 Å
Ni: neighbours 6 O at 1.99–2.08 Å
P: neighbours 4 O at 1.47–1.62 Å
O: neighbours 1 to 2 P at 1.47–1.62 Å, 0 to 1 Ti at 1.87–1.99 Å, 1 to 2 Rb at 2.77–3.75 Å, 0 to 1 Ni at 1.99–2.08 Å, 0 to 1 Cr at 1.93–2.01 Å
Volume 1173.9 Å³ per formula unit, formation energy -2.582 eV/atom

NiCr2Ti3P6O24
Space group P1 (No. 1), 36 atoms in the conventional cell
Cell: a = 8.398 Å, b = 8.401 Å, c = 8.522 Å, α = 91.31 °, β = 118.66 °, γ = 119.30 °
Ti ×1 at 0.2886 0.8575 0.1448; neighbours 6 O at 1.87–2.08 Å
Ti ×1 at 0.7067 0.6463 0.3532; neighbours 6 O at 1.85–2.04 Å
Ti ×1 at 0.2941 0.3544 0.6481; neighbours 6 O at 1.84–2.12 Å
Cr ×1 at 0.9939 0.9998 0.9956; neighbours 6 O at 2.08–2.37 Å
Cr ×1 at 0.9952 0.5006 0.4988; neighbours 6 O at 2.12–2.39 Å
Ni ×1 at 0.7156 0.1412 0.8579; neighbours 6 O at 1.96–2.15 Å
P ×1 at 0.2102 0.9532 0.7519; neighbours 4 O at 1.48–1.56 Å
P ×1 at 0.7950 0.5478 0.0390; neighbours 4 O at 1.48–1.56 Å
P ×1 at 0.4863 0.7459 0.5376; neighbours 4 O at 1.49–1.55 Å
P ×1 at 0.2087 0.4514 0.9604; neighbours 4 O at 1.51–1.54 Å
P ×1 at 0.7946 0.0467 0.2530; neighbours 4 O at 1.51–1.54 Å
P ×1 at 0.5156 0.2505 0.4641; neighbours 4 O at 1.48–1.56 Å
O ×1 at 0.8116 0.8920 0.3366; neighbours 1 P at 1.53 Å, 1 Ti at 1.85 Å
O ×1 at 0.5850 0.6627 0.4803; neighbours 1 P at 1.53 Å, 1 Ti at 1.85 Å
O ×1 at 0.1776 0.9516 0.9167; neighbours 1 P at 1.55 Å, 1 Ti at 2.08 Å, 1 Cr at 2.14 Å
O ×1 at 0.4407 0.5118 0.1170; neighbours 1 P at 1.53 Å, 1 Ti at 1.85 Å
O ×1 at 0.4189 0.9787 0.8067; neighbours 1 P at 1.48 Å, 1 Ni at 1.97 Å
O ×1 at 0.0155 0.7560 0.5882; neighbours 1 P at 1.56 Å, 1 Ti at 2.04 Å, 1 Cr at 2.16 Å
O ×1 at 0.9685 0.7457 0.0466; neighbours 1 P at 1.56 Å, 1 Ti at 2.03 Å, 1 Cr at 2.12 Å
O ×1 at 0.8254 0.5876 0.2316; neighbours 1 P at 1.54 Å, 1 Ti at 1.94 Å, 1 Cr at 2.39 Å
O ×1 at 0.3664 0.8023 0.3714; neighbours 1 P at 1.54 Å, 1 Ti at 1.87 Å
O ×1 at 0.6773 0.4112 0.4253; neighbours 1 P at 1.56 Å, 1 Ti at 2.02 Å, 1 Cr at 2.12 Å
O ×1 at 0.6720 0.9079 0.7224; neighbours 1 P at 1.49 Å, 1 Ni at 2.02 Å, 1 Cr at 2.27 Å
O ×1 at 0.1882 0.6174 0.0007; neighbours 1 P at 1.54 Å, 1 Ti at 1.88 Å
O ×1 at 0.8233 0.3907 0.0151; neighbours 1 P at 1.48 Å, 1 Ni at 1.96 Å
O ×1 at 0.3303 0.0838 0.2726; neighbours 1 P at 1.54 Å, 1 Ti at 1.95 Å, 1 Cr at 2.37 Å
O ×1 at 0.3054 0.5845 0.5560; neighbours 1 P at 1.55 Å, 1 Ti at 2.08 Å, 1 Cr at 2.12 Å
O ×1 at 0.6456 0.2035 0.6207; neighbours 1 P at 1.48 Å, 1 Ni at 1.98 Å
O ×1 at 0.1805 0.4337 0.7685; neighbours 1 P at 1.53 Å, 1 Ti at 1.98 Å, 1 Cr at 2.35 Å
O ×1 at 0.0452 0.2599 0.9579; neighbours 1 P at 1.51 Å, 1 Cr at 2.08 Å, 1 Ni at 2.09 Å
O ×1 at 0.9691 0.2441 0.4145; neighbours 1 P at 1.54 Å, 1 Ti at 2.12 Å, 1 Cr at 2.13 Å
O ×1 at 0.5673 0.0024 0.1866; neighbours 1 P at 1.54 Å, 1 Ti at 1.87 Å
O ×1 at 0.5697 0.5014 0.8745; neighbours 1 P at 1.55 Å, 1 Ti at 1.85 Å
O ×1 at 0.8267 0.0422 0.0936; neighbours 1 P at 1.51 Å, 1 Cr at 2.10 Å, 1 Ni at 2.15 Å
O ×1 at 0.3919 0.3153 0.5062; neighbours 1 P at 1.55 Å, 1 Ti at 1.86 Å
O ×1 at 0.1935 0.1182 0.6857; neighbours 1 P at 1.55 Å, 1 Ti at 1.84 Å
Volume 433.2 Å³ per formula unit, formation energy -2.595 eV/atom

ZnNiCrP2O9
Space group Pnma (No. 62), 56 atoms in the conventional cell
Cell: a = 13.833 Å, b = 6.149 Å, c = 7.288 Å
Zn ×4 at 0.2755 0.2500 0.9261; neighbours 5 O at 2.05–2.26 Å
Cr ×4 at 0.3828 0.2500 0.3549; neighbours 6 O at 1.71–2.01 Å
Ni ×4 at 0.5000 0.0000 0.0000; neighbours 6 O at 1.96–2.09 Å
P ×4 at 0.4322 0.7500 0.3512; neighbours 4 O at 1.50–1.53 Å
P ×4 at 0.1959 0.2500 0.3825; neighbours 4 O at 1.53–1.57 Å
O ×8 at 0.8618 0.5356 0.6125; neighbours 1 P at 1.54 Å, 1 Ni at 2.09 Å, 1 Zn at 2.14 Å
O ×4 at 0.9740 0.7500 0.3408; neighbours 1 P at 1.51 Å, 2 Ni at 1.96 Å
O ×4 at 0.4468 0.2500 0.1542; neighbours 1 Cr at 1.71 Å, 2 Ni at 2.04 Å
O ×4 at 0.2609 0.2500 0.2061; neighbours 1 P at 1.57 Å, 1 Cr at 2.00 Å, 1 Zn at 2.05 Å
O ×8 at 0.8619 0.9397 0.1231; neighbours 1 P at 1.53 Å, 1 Cr at 1.94 Å, 1 Zn at 2.26 Å
O ×4 at 0.7725 0.2500 0.9656; neighbours 1 P at 1.53 Å, 1 Cr at 2.01 Å
O ×4 at 0.9857 0.2500 0.9858; neighbours 1 P at 1.50 Å, 1 Cr at 1.84 Å
Volume 155.0 Å³ per formula unit, formation energy -2.150 eV/atom

SrNiPr3CrO8
Space group Amm2 (No. 38), 28 atoms in the conventional cell
Cell: a = 5.417 Å, b = 5.421 Å, c = 12.230 Å
Sr ×2 at 0.0000 0.0000 0.8581; neighbours 9 O at 2.39–2.74 Å
Pr ×2 at 0.5000 0.5000 0.8633; neighbours 9 O at 2.25–2.75 Å
Pr ×2 at 0.5000 0.0000 0.6396; neighbours 9 O at 2.24–2.75 Å
Pr ×2 at 0.0000 0.5000 0.6364; neighbours 9 O at 2.33–2.76 Å
Cr ×2 at 0.0000 0.5000 0.9990; neighbours 6 O at 1.90–2.10 Å
Ni ×2 at 0.5000 0.0000 0.9960; neighbours 6 O at 1.93–2.24 Å
O ×8 at 0.2516 0.7556 0.5037; neighbours 1 Cr at 1.90 Å, 1 Ni at 1.93 Å, 3 Pr at 2.52–2.55 Å, 1 Sr at 2.64 Å
O ×2 at 0.5000 0.5000 0.6795; neighbours 1 Ni at 2.24 Å, 5 Pr at 2.25–2.76 Å
O ×2 at 0.0000 0.0000 0.6630; neighbours 1 Cr at 2.00 Å, 1 Sr at 2.39 Å, 4 Pr at 2.72 Å
O ×2 at 0.5000 0.0000 0.8230; neighbours 1 Ni at 2.12 Å, 3 Pr at 2.24–2.75 Å, 2 Sr at 2.74 Å
O ×2 at 0.0000 0.5000 0.8271; neighbours 1 Cr at 2.10 Å, 3 Pr at 2.33–2.74 Å, 2 Sr at 2.74 Å
Volume 179.6 Å³ per formula unit, formation energy -3.063 eV/atom